## Relaxed crystal structure (calculated, from a machine-learned potential, ±3 kJ/mol per atom)

CaMn2O4
Space group P1 (No. 1), 42 atoms in the conventional cell
Cell: a = 5.988 Å, b = 6.257 Å, c = 15.322 Å, α = 93.05 °, β = 90.09 °, γ = 118.23 °
Ca ×1 at 0.3204 0.1764 0.9513
Ca ×1 at 0.0096 0.4815 0.6164
Ca ×1 at 0.6728 0.8240 0.6641
Ca ×1 at 0.6739 0.8273 0.2736
Ca ×1 at 0.0042 0.5276 0.0050
Ca ×1 at 0.9883 0.4803 0.3801
Mn ×1 at 0.3247 0.6712 0.8319
Mn ×1 at 0.8260 0.6695 0.8344
Mn ×1 at 0.9949 0.9746 0.4964
Mn ×1 at 0.8280 0.1783 0.8325
Mn ×1 at 0.4948 0.9773 0.4947
Mn ×1 at 0.3299 0.1536 0.3358
Mn ×1 at 0.3253 0.1621 0.7198
Mn ×1 at 0.6728 0.3436 0.1698
Mn ×1 at 0.4990 0.4825 0.4927
Mn ×1 at 0.1776 0.3457 0.1691
Mn ×1 at 0.1822 0.8563 0.1737
Mn ×1 at 0.6776 0.8520 0.0480
O ×1 at 0.6992 0.3750 0.8947
O ×1 at 0.9596 0.5216 0.7559
O ×1 at 0.1461 0.3738 0.8924
O ×1 at 0.1383 0.7965 0.8988
O ×1 at 0.3717 0.6735 0.5519
O ×1 at 0.5036 0.5327 0.7636
O ×1 at 0.7121 0.8247 0.4188
O ×1 at 0.5039 0.9806 0.7693
O ×1 at 0.6875 0.8255 0.9137
O ×1 at 0.8260 0.6719 0.5532
O ×1 at 0.8069 0.1056 0.5599
O ×1 at 0.9675 0.9826 0.7732
O ×1 at 0.0673 0.0337 0.2510
O ×1 at 0.1892 0.8627 0.4287
O ×1 at 0.1772 0.2726 0.4284
O ×1 at 0.3586 0.2105 0.0995
O ×1 at 0.2805 0.1337 0.5821
O ×1 at 0.4740 0.0275 0.2524
O ×1 at 0.4748 0.4442 0.2466
O ×1 at 0.6017 0.2719 0.4279
O ×1 at 0.8575 0.2102 0.0971
O ×1 at 0.8639 0.7025 0.1099
O ×1 at 0.9948 0.4832 0.2368
O ×1 at 0.3358 0.6993 0.1048
Volume 84.1 Å³ per formula unit, formation energy -1607 kJ/mol